# Relaxed crystal structure (computed, ±3 kJ/mol per atom)

### Ce4Lu11S22
Space group C2/m (No. 12), 74 atoms in the conventional cell
Cell: a = 38.463 Å, b = 3.883 Å, c = 11.177 Å, β = 91.52 °
Ce ×4 at 0.3956 0.5000 0.4872; neighbours 8 S at 2.90–3.01 Å
Ce ×4 at 0.3673 0.0000 0.8505; neighbours 8 S at 2.89–3.31 Å
Lu ×4 at 0.0381 0.5000 0.2306; neighbours 6 S at 2.60–2.71 Å
Lu ×4 at 0.0698 0.0000 0.8611; neighbours 6 S at 2.61–2.71 Å
Lu ×4 at 0.3420 0.0000 0.2000; neighbours 6 S at 2.60–2.73 Å
Lu ×4 at 0.2364 0.5000 0.1480; neighbours 6 S at 2.61–2.72 Å
Lu ×4 at 0.2024 0.0000 0.4406; neighbours 7 S at 2.65–2.83 Å
Lu ×2 at 0.5000 0.5000 0.5000; neighbours 6 S at 2.66–2.70 Å
S ×4 at 0.2453 0.5000 0.3802; neighbours 4 Lu at 2.61–2.80 Å
S ×4 at 0.0560 0.5000 0.0080; neighbours 3 Lu at 2.60 Å, 1 Ce at 3.31 Å
S ×4 at 0.4537 0.0000 0.5301; neighbours 3 Lu at 2.66–2.69 Å, 2 Ce at 2.99 Å
S ×4 at 0.1692 0.0000 0.6516; neighbours 3 Lu at 2.60–2.71 Å, 1 Ce at 2.90 Å
S ×4 at 0.0081 0.0000 0.7405; neighbours 4 Lu at 2.66–2.70 Å
S ×4 at 0.1504 0.5000 0.4068; neighbours 2 Lu at 2.81 Å, 3 Ce at 2.90–2.94 Å
S ×4 at 0.2198 0.5000 0.9102; neighbours 4 Lu at 2.65–2.72 Å
S ×4 at 0.3648 0.5000 0.0495; neighbours 3 Lu at 2.68–2.73 Å, 2 Ce at 2.96 Å
S ×4 at 0.1895 0.0000 0.1905; neighbours 3 Lu at 2.70–2.83 Å, 2 Ce at 2.95 Å
S ×4 at 0.4073 0.0000 0.2861; neighbours 3 Lu at 2.66–2.71 Å, 2 Ce at 3.01 Å
S ×4 at 0.4130 0.5000 0.7455; neighbours 2 Lu at 2.71 Å, 3 Ce at 2.89–2.95 Å
Volume 834.2 Å³ per formula unit, formation energy -8593 kJ/mol